## Crystal structure (computed, ±5 kJ/mol per atom)

### LaOs4Sb12
Space group Im-3 (No. 204), 34 atoms in the conventional cell
Cell: a = 9.286 Å
La ×2 at 0.5000 0.5000 0.5000; neighbours 12 Sb at 3.48 Å, 8 Os at 4.02 Å
Sb ×24 at 0.8412 0.5000 0.6562; neighbours 2 Os at 2.62 Å, 2 Sb at 2.90–2.95 Å, 1 La at 3.48 Å
Os ×8 at 0.7500 0.2500 0.7500; neighbours 6 Sb at 2.62 Å, 2 La at 4.02 Å
Volume 400.4 Å³ per formula unit, formation energy -444 kJ/mol
Same arrangement of atoms: KFe4Sb12, NdFe4P12, PrPt4Ge12, NdFe4Sb12